Relaxed crystal structures (calculated, machine-learned potential, ±0.03 eV/atom)

### LiFeO2
Space group P-1 (No. 2), 20 atoms in the conventional cell
Cell: a = 5.043 Å, b = 5.061 Å, c = 7.796 Å, α = 71.07 °, β = 71.63 °, γ = 79.76 °
Li ×2 at 0.2184 0.4991 0.5852; neighbours 6 O at 2.06–2.26 Å
Li ×2 at 0.3881 0.4866 0.2250; neighbours 6 O at 1.99–2.34 Å
Li ×1 at 0.5000 0.0000 0.5000; neighbours 6 O at 2.06–2.22 Å
Fe ×2 at 0.0965 0.9875 0.3164; neighbours 6 O at 1.93–2.15 Å
Fe ×1 at 0.0000 0.5000 0.0000; neighbours 6 O at 1.99–2.04 Å
Fe ×2 at 0.6869 0.9973 0.1120; neighbours 6 O at 1.92–2.12 Å
O ×2 at 0.0495 0.7592 0.1393; neighbours 4 Fe at 2.03–2.15 Å, 2 Li at 2.13–2.26 Å
O ×2 at 0.3369 0.2338 0.0549; neighbours 4 Fe at 2.04–2.12 Å, 2 Li at 2.21–2.34 Å
O ×2 at 0.1389 0.2349 0.4541; neighbours 2 Fe at 1.93–1.97 Å, 4 Li at 2.02–2.09 Å
O ×2 at 0.2302 0.7517 0.7683; neighbours 3 Fe at 1.97–2.06 Å, 3 Li at 2.09–2.22 Å
O ×2 at 0.4512 0.7653 0.3363; neighbours 2 Fe at 1.92–1.96 Å, 4 Li at 1.99–2.09 Å
Volume 35.6 Å³ per formula unit, formation energy -1.948 eV/atom

---

### LiFe8O12
Space group P1 (No. 1), 21 atoms in the conventional cell
Cell: a = 5.078 Å, b = 5.746 Å, c = 7.372 Å, α = 82.00 °, β = 89.88 °, γ = 89.79 °
Li ×1 at 0.7527 0.2113 0.9717; neighbours 3 O at 1.82–1.84 Å
Fe ×1 at 0.2477 0.5351 0.9250; neighbours 6 O at 1.81–2.26 Å
Fe ×1 at 0.2400 0.9558 0.5946; neighbours 6 O at 1.95–2.20 Å
Fe ×1 at 0.2403 0.5465 0.4180; neighbours 6 O at 1.94–2.20 Å
Fe ×1 at 0.2470 0.9655 0.0839; neighbours 6 O at 1.81–2.19 Å
Fe ×1 at 0.7416 0.7103 0.2184; neighbours 6 O at 1.91–2.35 Å
Fe ×1 at 0.7431 0.1004 0.3890; neighbours 6 O at 1.87–2.24 Å, 1 Fe at 2.58 Å
Fe ×1 at 0.7340 0.4152 0.6070; neighbours 6 O at 1.91–2.22 Å, 2 Fe at 2.58 Å
Fe ×1 at 0.7415 0.7809 0.7754; neighbours 6 O at 1.93–2.26 Å, 1 Fe at 2.59 Å
O ×1 at 0.3918 0.6088 0.1712; neighbours 4 Fe at 1.92–2.19 Å
O ×1 at 0.0579 0.8928 0.3356; neighbours 5 Fe at 2.06–2.20 Å
O ×1 at 0.0759 0.6136 0.6668; neighbours 5 Fe at 2.09–2.16 Å
O ×1 at 0.4014 0.9026 0.8367; neighbours 4 Fe at 1.94–2.26 Å
O ×1 at 0.5906 0.4639 0.8391; neighbours 1 Li at 1.83 Å, 3 Fe at 1.91–1.97 Å
O ×1 at 0.8914 0.0745 0.6472; neighbours 4 Fe at 1.95–2.09 Å
O ×1 at 0.8929 0.4240 0.3525; neighbours 4 Fe at 1.95–2.04 Å
O ×1 at 0.5933 0.0362 0.1694; neighbours 1 Li at 1.84 Å, 3 Fe at 1.87–2.00 Å
O ×1 at 0.1039 0.2509 0.0041; neighbours 2 Fe at 1.81 Å, 1 Li at 1.82 Å
O ×1 at 0.5521 0.7585 0.5011; neighbours 6 Fe at 2.11–2.35 Å
O ×1 at 0.9459 0.7558 0.9985; neighbours 4 Fe at 1.91–2.10 Å
O ×1 at 0.4149 0.2474 0.4948; neighbours 4 Fe at 1.94–2.12 Å
Volume 213.0 Å³ per formula unit, formation energy -1.671 eV/atom

---

### LiFe2O4
Space group Cmc2_1 (No. 36), 56 atoms in the conventional cell
Cell: a = 5.715 Å, b = 9.951 Å, c = 9.348 Å
Li ×4 at 0.0000 0.3300 0.8927; neighbours 4 O at 1.90–1.98 Å
Li ×4 at 0.5000 0.4947 0.9964; neighbours 4 O at 1.75–1.89 Å
Fe ×8 at 0.2453 0.4124 0.2145; neighbours 6 O at 1.85–1.95 Å
Fe ×4 at 0.0000 0.3408 0.4950; neighbours 6 O at 1.95–2.10 Å
Fe ×4 at 0.0000 0.1672 0.2145; neighbours 6 O at 1.97–2.02 Å
O ×8 at 0.2514 0.4291 0.6010; neighbours 1 Li at 1.88 Å, 3 Fe at 1.90–2.02 Å
O ×4 at 0.0000 0.4842 0.3294; neighbours 3 Fe at 1.90–2.10 Å, 1 Li at 1.94 Å
O ×4 at 0.0000 0.3379 0.1048; neighbours 3 Fe at 1.89–1.98 Å, 1 Li at 1.98 Å
O ×4 at 0.5000 0.4914 0.3104; neighbours 1 Li at 1.75 Å, 3 Fe at 1.88–1.97 Å
O ×8 at 0.2280 0.2677 0.3386; neighbours 3 Fe at 1.85–2.09 Å, 1 Li at 1.90 Å
O ×4 at 0.5000 0.3334 0.1041; neighbours 1 Li at 1.89 Å, 3 Fe at 1.95–2.01 Å
Volume 66.4 Å³ per formula unit, formation energy -1.665 eV/atom

---

### Li4Fe9O18
Space group Pbam (No. 55), 62 atoms in the conventional cell
Cell: a = 9.324 Å, b = 22.477 Å, c = 2.860 Å
Li ×4 at 0.2099 0.4739 0.5000; neighbours 6 O at 2.02–2.27 Å
Li ×4 at 0.1677 0.6992 0.5000; neighbours 5 O at 2.11–2.19 Å
Fe ×2 at 0.0000 0.0000 0.5000; neighbours 6 O at 2.00–2.04 Å
Fe ×4 at 0.9899 0.6012 0.5000; neighbours 6 O at 1.84–1.92 Å
Fe ×4 at 0.9586 0.8126 0.5000; neighbours 6 O at 1.92–2.23 Å
Fe ×4 at 0.1863 0.0832 0.0000; neighbours 6 O at 1.77–1.93 Å
Fe ×4 at 0.2015 0.3139 0.0000; neighbours 6 O at 1.94–2.18 Å
O ×4 at 0.9516 0.9117 0.5000; neighbours 4 Fe at 1.93–2.23 Å
O ×4 at 0.0501 0.4482 0.0000; neighbours 2 Fe at 1.85 Å, 2 Li at 2.14 Å
O ×4 at 0.0216 0.6566 0.0000; neighbours 3 Fe at 1.92–2.18 Å, 2 Li at 2.19 Å
O ×4 at 0.1886 0.1621 0.0000; neighbours 3 Fe at 1.77–2.06 Å, 2 Li at 2.13 Å
O ×4 at 0.1567 0.2586 0.5000; neighbours 3 Fe at 1.93 Å, 1 Li at 2.11 Å
O ×4 at 0.1493 0.9995 0.0000; neighbours 3 Fe at 1.91–2.00 Å, 2 Li at 2.02 Å
O ×4 at 0.0918 0.7992 0.0000; neighbours 3 Fe at 1.92–1.96 Å
O ×4 at 0.1999 0.3757 0.5000; neighbours 3 Fe at 1.84–1.99 Å, 1 Li at 2.21 Å
O ×4 at 0.1852 0.5743 0.5000; neighbours 3 Fe at 1.88–1.92 Å, 1 Li at 2.27 Å
Volume 299.7 Å³ per formula unit, formation energy -1.592 eV/atom

---

### Li4Fe3O8
Space group R-3m (No. 166), 45 atoms in the conventional cell
Cell: a = 5.693 Å, c = 14.336 Å
Li ×3 at 0.0000 0.0000 0.0000; neighbours 6 O at 1.99 Å
Li ×9 at 0.1667 0.8333 0.8333; neighbours 6 O at 2.00–2.21 Å
Fe ×9 at 0.5000 0.5000 0.0000; neighbours 6 O at 1.87–2.06 Å
O ×6 at 0.0000 0.0000 0.7533; neighbours 3 Li at 2.00 Å, 3 Fe at 2.06 Å
O ×18 at 0.5096 0.4904 0.7346; neighbours 2 Fe at 1.87 Å, 3 Li at 1.99–2.21 Å
Volume 134.1 Å³ per formula unit, formation energy -1.679 eV/atom

---

### Li5Fe4O8
Space group R3m (No. 160), 51 atoms in the conventional cell
Cell: a = 5.932 Å, c = 14.700 Å
Li ×9 at 0.8040 0.1960 0.1577; neighbours 6 O at 1.94–2.43 Å
Li ×3 at 0.0000 0.0000 0.1308; neighbours 4 O at 1.76–1.90 Å
Li ×3 at 0.3333 0.6667 0.1579; neighbours 6 O at 2.13–2.21 Å
Fe ×3 at 0.6667 0.3333 0.3127; neighbours 6 O at 1.99–2.10 Å
Fe ×9 at 0.1664 0.3328 0.3239; neighbours 6 O at 2.02–2.08 Å
O ×3 at 0.0000 0.0000 0.2509; neighbours 4 Li at 1.76–2.43 Å, 3 Fe at 2.02 Å
O ×9 at 0.6769 0.8385 0.0674; neighbours 4 Li at 1.90–2.29 Å, 3 Fe at 2.07–2.10 Å
O ×9 at 0.4999 0.9998 0.2438; neighbours 3 Fe at 1.99–2.08 Å, 3 Li at 2.03–2.13 Å
O ×3 at 0.6667 0.3333 0.0669; neighbours 3 Li at 1.94 Å, 3 Fe at 2.05 Å
Volume 149.3 Å³ per formula unit, formation energy -1.859 eV/atom

---

### Li3Fe2O6
Space group P-1 (No. 2), 22 atoms in the conventional cell
Cell: a = 5.591 Å, b = 5.915 Å, c = 6.322 Å, α = 104.51 °, β = 102.43 °, γ = 90.12 °
Li ×2 at 0.3057 0.3499 0.8320; neighbours 6 O at 1.99–2.35 Å
Li ×1 at 0.0000 0.0000 0.5000; neighbours 6 O at 2.03–2.11 Å
Li ×1 at 0.5000 0.0000 0.5000; neighbours 6 O at 2.03–2.07 Å
Li ×1 at 0.0000 0.5000 0.5000; neighbours 6 O at 2.02–2.06 Å
Li ×1 at 0.5000 0.5000 0.5000; neighbours 6 O at 2.04 Å
Fe ×2 at 0.3293 0.8250 0.8235; neighbours 6 O at 1.71–1.99 Å
Fe ×2 at 0.8312 0.8269 0.8206; neighbours 6 O at 1.74–1.97 Å
O ×2 at 0.2405 0.2414 0.4703; neighbours 1 Fe at 1.74 Å, 5 Li at 2.03–2.16 Å
O ×2 at 0.7399 0.2376 0.4631; neighbours 1 Fe at 1.71 Å, 4 Li at 2.03–2.06 Å
O ×2 at 0.9067 0.9433 0.1492; neighbours 3 Fe at 1.91–1.97 Å, 2 Li at 2.11–2.14 Å
O ×2 at 0.4173 0.9476 0.1547; neighbours 3 Fe at 1.91–1.99 Å, 2 Li at 2.07–2.35 Å
O ×2 at 0.9100 0.3757 0.1641; neighbours 2 Fe at 1.81–1.88 Å, 2 Li at 2.02 Å
O ×2 at 0.4218 0.3767 0.1588; neighbours 2 Fe at 1.84–1.90 Å, 3 Li at 1.99–2.20 Å
Volume 98.7 Å³ per formula unit, formation energy -1.664 eV/atom

---

### Li2Fe4O7
Space group Cm (No. 8), 26 atoms in the conventional cell
Cell: a = 5.076 Å, b = 8.806 Å, c = 6.921 Å, β = 94.82 °
Li ×4 at 0.4008 0.1525 0.1228; neighbours 4 O at 1.97–2.19 Å
Fe ×2 at 0.9787 0.0000 0.2395; neighbours 4 O at 1.88–1.90 Å
Fe ×2 at 0.0500 0.0000 0.7312; neighbours 4 O at 1.84–1.87 Å
Fe ×4 at 0.5164 0.1651 0.4938; neighbours 6 O at 1.92–2.26 Å
O ×4 at 0.7885 0.1783 0.2827; neighbours 3 Fe at 1.88–2.26 Å, 2 Li at 1.97–2.19 Å
O ×4 at 0.7016 0.3257 0.6341; neighbours 3 Fe at 1.87–1.94 Å
O ×2 at 0.6178 0.5000 0.9961; neighbours 2 Fe at 1.84–1.88 Å, 2 Li at 2.10 Å
O ×2 at 0.1974 0.5000 0.6358; neighbours 3 Fe at 1.86–1.94 Å
O ×2 at 0.3425 0.0000 0.3308; neighbours 3 Fe at 1.90–2.00 Å, 2 Li at 2.01 Å
Volume 154.1 Å³ per formula unit, formation energy -1.723 eV/atom